# Relaxed crystal structures (calculated, machine-learned potential, ±0.07 eV/atom)

ThCoSn
Space group P-62m (No. 189), 9 atoms in the conventional cell
Cell: a = 7.331 Å, c = 4.047 Å
Th ×3 at 0.0000 0.5887 0.5000; neighbours 5 Co at 3.00–3.02 Å, 6 Sn at 3.20–3.32 Å, 6 Th at 3.83–4.05 Å
Co ×2 at 0.3333 0.6667 0.0000; neighbours 3 Sn at 2.80 Å, 6 Th at 3.00 Å
Co ×1 at 0.0000 0.0000 0.5000; neighbours 6 Sn at 2.73 Å, 3 Th at 3.02 Å
Sn ×3 at 0.7499 0.7499 0.0000; neighbours 4 Co at 2.73–2.80 Å, 2 Sn at 3.18 Å, 6 Th at 3.20–3.32 Å
Volume 62.8 Å³ per formula unit, formation energy -0.625 eV/atom

TiCoSn
Space group F-43m (No. 216), 12 atoms in the conventional cell
Cell: a = 6.133 Å
Ti ×4 at 0.2500 0.2500 0.2500; neighbours 4 Sn at 2.66 Å, 4 Co at 2.66 Å
Co ×4 at 0.5000 0.5000 0.0000; neighbours 4 Ti at 2.66 Å, 6 Sn at 3.07 Å
Sn ×4 at 0.5000 0.0000 0.0000; neighbours 4 Ti at 2.66 Å, 6 Co at 3.07 Å
Volume 57.7 Å³ per formula unit, formation energy 0.256 eV/atom

TiCo2Sn
Space group P4/mmm (No. 123), 4 atoms in the conventional cell
Cell: a = 3.107 Å, c = 5.877 Å
Ti ×1 at 0.5000 0.5000 0.5000; neighbours 8 Co at 2.59 Å, 2 Sn at 2.94 Å, 4 Ti at 3.11 Å
Co ×2 at 0.0000 0.0000 0.2675; neighbours 4 Ti at 2.59 Å, 4 Sn at 2.70 Å, 6 Co at 2.73–3.14 Å
Sn ×1 at 0.5000 0.5000 0.0000; neighbours 8 Co at 2.70 Å, 2 Ti at 2.94 Å, 4 Sn at 3.11 Å
Volume 56.7 Å³ per formula unit, formation energy -0.271 eV/atom